# Relaxed crystal structures (computed, ±0.7 kcal/mol per atom)

### NaTi3F7
Space group Imm2 (No. 44), 44 atoms in the conventional cell
Cell: a = 7.026 Å, b = 7.107 Å, c = 10.038 Å
Na ×4 at 0.2490 0.0000 0.7495; neighbours 8 F at 2.22–2.48 Å
Ti ×4 at 0.5000 0.7920 0.4786; neighbours 6 F at 2.01–2.20 Å
Ti ×4 at 0.5000 0.7529 0.9991; neighbours 8 F at 2.10–2.35 Å
Ti ×4 at 0.2971 0.0000 0.2728; neighbours 6 F at 2.03–2.22 Å, 1 Ti at 2.85 Å
F ×2 at 0.5000 0.0000 0.1275; neighbours 4 Ti at 2.04–2.18 Å
F ×2 at 0.0000 0.0000 0.3481; neighbours 4 Ti at 2.22–2.35 Å
F ×2 at 0.0000 0.0000 0.6126; neighbours 2 Ti at 2.13 Å, 2 Na at 2.22 Å
F ×2 at 0.0000 0.0000 0.9247; neighbours 2 Ti at 2.14 Å, 2 Na at 2.48 Å
F ×2 at 0.5000 0.0000 0.8849; neighbours 2 Ti at 2.10 Å, 2 Na at 2.23 Å
F ×2 at 0.5000 0.0000 0.6146; neighbours 2 Ti at 2.01 Å, 2 Na at 2.22 Å
F ×8 at 0.2473 0.2581 0.8754; neighbours 3 Ti at 2.03–2.17 Å, 1 Na at 2.23 Å
F ×8 at 0.7218 0.2896 0.6216; neighbours 3 Ti at 2.20–2.32 Å, 1 Na at 2.43 Å
Volume 125.3 Å³ per formula unit, formation energy −784 kcal/mol

### Na2LiSmCl6
Space group Fm-3m (No. 225), 40 atoms in the conventional cell
Cell: a = 10.224 Å
Na ×8 at 0.7500 0.7500 0.7500
Li ×4 at 0.0000 0.0000 0.5000; neighbours 6 Cl at 2.47 Å
Sm ×4 at 0.0000 0.5000 0.5000; neighbours 6 Cl at 2.64 Å
Cl ×24 at 0.2584 0.0000 0.0000; neighbours 1 Li at 2.47 Å, 1 Sm at 2.64 Å
Volume 267.2 Å³ per formula unit, formation energy −500 kcal/mol


# Relaxed crystal structures (±5 kJ/mol per atom)

BrF3
Space group Cmc2_1 (No. 36), 16 atoms in the conventional cell
Cell: a = 5.164 Å, b = 7.233 Å, c = 6.622 Å
Br ×4 at 0.0000 0.3444 0.7480; neighbours 3 F at 1.72–1.91 Å
F ×4 at 0.0000 0.5731 0.8912; neighbours 1 Br at 1.91 Å
F ×4 at 0.0000 0.7545 0.4848; neighbours 1 Br at 1.72 Å
F ×4 at 0.0000 0.8858 0.1461; neighbours 1 Br at 1.80 Å
Volume 61.8 Å³ per formula unit, formation energy -315 kJ/mol

---

LiSr4B3O9
Space group Ia-3d (No. 230), 272 atoms in the conventional cell
Cell: a = 14.882 Å
Sr ×48 at 0.0000 0.2500 0.7462; neighbours 8 O at 2.47–2.70 Å
Sr ×16 at 0.0000 0.0000 0.0000; neighbours 12 O at 2.55–3.39 Å
Li ×16 at 0.6250 0.6250 0.6250; neighbours 6 O at 2.15 Å
B ×48 at 0.1099 0.1401 0.6250; neighbours 3 O at 1.36–1.39 Å
O ×48 at 0.3254 0.5754 0.6250; neighbours 1 B at 1.36 Å, 4 Sr at 2.47–3.39 Å
O ×96 at 0.8812 0.8779 0.0191; neighbours 1 B at 1.39 Å, 1 Li at 2.15 Å, 4 Sr at 2.55–2.70 Å
Volume 206.0 Å³ per formula unit, formation energy -5114 kJ/mol

---

Li3CuMn2O6
Space group Cm (No. 8), 24 atoms in the conventional cell
Cell: a = 13.820 Å, b = 2.800 Å, c = 5.665 Å, β = 101.61 °
Li ×2 at 0.6785 0.0000 0.8452; neighbours 5 O at 2.00–2.11 Å
Li ×2 at 0.9887 0.0000 0.4904; neighbours 5 O at 1.97–2.11 Å
Li ×2 at 0.8327 0.5000 0.1688; neighbours 6 O at 2.09–2.37 Å
Mn ×2 at 0.5009 0.5000 0.0095; neighbours 6 O at 1.91–2.33 Å, 2 Mn at 2.80 Å
Mn ×2 at 0.8319 0.5000 0.6654; neighbours 6 O at 1.87–2.02 Å, 2 Mn at 2.80 Å
Cu ×2 at 0.6701 0.0000 0.3239; neighbours 6 O at 1.94–2.43 Å
O ×2 at 0.9907 0.5000 0.2326; neighbours 2 Mn at 1.91 Å, 3 Li at 2.03–2.14 Å, 1 Cu at 2.43 Å
O ×2 at 0.8439 0.0000 0.4479; neighbours 2 Mn at 1.89 Å, 3 Li at 1.97–2.09 Å, 1 Cu at 2.36 Å
O ×2 at 0.8295 0.0000 0.8930; neighbours 3 Mn at 1.91–2.33 Å, 3 Li at 2.05–2.09 Å
O ×2 at 0.9811 0.5000 0.7641; neighbours 3 Mn at 1.95–2.02 Å, 2 Li at 2.11 Å
O ×2 at 0.6942 0.5000 0.5777; neighbours 1 Mn at 1.87 Å, 2 Cu at 1.99 Å, 2 Li at 2.11 Å
O ×2 at 0.6577 0.5000 0.0814; neighbours 2 Cu at 1.94 Å, 3 Li at 2.00–2.37 Å, 1 Mn at 2.12 Å
Volume 107.4 Å³ per formula unit, formation energy -2228 kJ/mol

---

Fe9O13
Space group C2/m (No. 12), 44 atoms in the conventional cell
Cell: a = 9.711 Å, b = 2.919 Å, c = 17.350 Å, β = 98.39 °
Fe ×2 at 0.0000 0.5000 0.5000; neighbours 6 O at 2.08 Å
Fe ×4 at 0.1430 0.5000 0.0444; neighbours 6 O at 1.86–2.13 Å
Fe ×4 at 0.2395 0.5000 0.4160; neighbours 6 O at 1.85–2.13 Å
Fe ×4 at 0.4310 0.5000 0.1333; neighbours 6 O at 1.79–2.50 Å
Fe ×4 at 0.4737 0.5000 0.3205; neighbours 5 O at 1.76–2.23 Å
O ×2 at 0.0000 0.0000 0.0000; neighbours 6 Fe at 2.08–2.50 Å
O ×4 at 0.3748 0.5000 0.2270; neighbours 2 Fe at 1.76–1.79 Å
O ×4 at 0.2891 0.0000 0.0668; neighbours 5 Fe at 2.03–2.21 Å
O ×4 at 0.0588 0.5000 0.1342; neighbours 3 Fe at 1.86–1.91 Å
O ×4 at 0.1037 0.5000 0.3297; neighbours 3 Fe at 1.85–1.92 Å
O ×4 at 0.3732 0.0000 0.3919; neighbours 5 Fe at 2.04–2.23 Å
O ×4 at 0.1364 0.0000 0.4718; neighbours 5 Fe at 2.08–2.13 Å
Volume 243.3 Å³ per formula unit, formation energy -3209 kJ/mol

---

MgFe4P12O36
Space group P1 (No. 1), 53 atoms in the conventional cell
Cell: a = 8.395 Å, b = 8.494 Å, c = 8.582 Å, α = 91.73 °, β = 90.88 °, γ = 90.17 °
Mg ×1 at 0.1435 0.1321 0.6247; neighbours 6 O at 2.02–2.14 Å
Fe ×1 at 0.8576 0.3717 0.6614; neighbours 6 O at 1.99–2.21 Å
Fe ×1 at 0.6301 0.6371 0.1510; neighbours 6 O at 1.98–2.04 Å
Fe ×1 at 0.3753 0.1491 0.3450; neighbours 6 O at 1.94–2.12 Å
Fe ×1 at 0.1230 0.8507 0.8596; neighbours 6 O at 2.02–2.30 Å
P ×1 at 0.6794 0.0116 0.1970; neighbours 4 O at 1.48–1.58 Å
P ×1 at 0.6979 0.6943 0.5507; neighbours 4 O at 1.47–1.60 Å
P ×1 at 0.8000 0.2975 0.0588; neighbours 4 O at 1.47–1.61 Å
P ×1 at 0.8092 0.9862 0.6882; neighbours 4 O at 1.48–1.59 Å
P ×1 at 0.0300 0.3241 0.3215; neighbours 4 O at 1.46–1.60 Å
P ×1 at 0.1864 0.4774 0.8105; neighbours 4 O at 1.46–1.60 Å
P ×1 at 0.2062 0.8196 0.4403; neighbours 4 O at 1.49–1.59 Å
P ×1 at 0.2966 0.2007 0.9549; neighbours 4 O at 1.48–1.58 Å
P ×1 at 0.3174 0.5176 0.3191; neighbours 4 O at 1.49–1.61 Å
P ×1 at 0.4660 0.6770 0.8121; neighbours 4 O at 1.48–1.61 Å
P ×1 at 0.5259 0.1889 0.6965; neighbours 4 O at 1.46–1.59 Å
P ×1 at 0.9617 0.8246 0.1927; neighbours 4 O at 1.47–1.61 Å
O ×1 at 0.6189 0.3232 0.6450; neighbours 1 P at 1.46 Å, 1 Fe at 2.05 Å
O ×1 at 0.9604 0.2662 0.1581; neighbours 2 P at 1.57–1.61 Å
O ×1 at 0.9031 0.1198 0.6244; neighbours 1 P at 1.50 Å, 1 Mg at 2.02 Å, 1 Fe at 2.19 Å
O ×1 at 0.9034 0.3799 0.4244; neighbours 1 P at 1.46 Å, 1 Fe at 2.08 Å
O ×1 at 0.0448 0.7780 0.3518; neighbours 2 P at 1.58 Å
O ×1 at 0.0883 0.6113 0.8605; neighbours 1 P at 1.46 Å, 1 Fe at 2.05 Å
O ×1 at 0.0826 0.8876 0.0891; neighbours 1 P at 1.47 Å, 1 Fe at 2.02 Å
O ×1 at 0.1205 0.3673 0.6846; neighbours 1 P at 1.50 Å, 1 Mg at 2.06 Å, 1 Fe at 2.21 Å
O ×1 at 0.1359 0.1947 0.3854; neighbours 1 P at 1.53 Å, 1 Fe at 2.08 Å, 1 Mg at 2.14 Å
O ×1 at 0.1423 0.4635 0.2675; neighbours 2 P at 1.59 Å
O ×1 at 0.1618 0.8841 0.5978; neighbours 1 P at 1.50 Å, 1 Mg at 2.12 Å, 1 Fe at 2.30 Å
O ×1 at 0.1892 0.0963 0.8569; neighbours 1 P at 1.49 Å, 1 Mg at 2.05 Å, 1 Fe at 2.16 Å
O ×1 at 0.2266 0.3731 0.9581; neighbours 2 P at 1.58–1.60 Å
O ×1 at 0.2808 0.6482 0.4529; neighbours 2 P at 1.59 Å
O ×1 at 0.3125 0.9226 0.3504; neighbours 1 P at 1.49 Å, 1 Fe at 2.00 Å
O ×1 at 0.3350 0.1617 0.1179; neighbours 1 P at 1.48 Å, 1 Fe at 1.98 Å
O ×1 at 0.3575 0.5286 0.7566; neighbours 2 P at 1.58–1.61 Å
O ×1 at 0.3619 0.8090 0.8612; neighbours 1 P at 1.48 Å, 1 Fe at 2.04 Å
O ×1 at 0.3948 0.5928 0.1856; neighbours 1 P at 1.49 Å, 1 Fe at 2.04 Å
O ×1 at 0.3880 0.1368 0.5911; neighbours 1 P at 1.52 Å, 1 Mg at 2.08 Å, 1 Fe at 2.12 Å
O ×1 at 0.3984 0.3807 0.3893; neighbours 1 P at 1.49 Å, 1 Fe at 2.00 Å
O ×1 at 0.4585 0.2228 0.8657; neighbours 2 P at 1.58 Å
O ×1 at 0.5410 0.7190 0.6507; neighbours 2 P at 1.58 Å
O ×1 at 0.8600 0.6892 0.1399; neighbours 1 P at 1.49 Å, 1 Fe at 1.98 Å
O ×1 at 0.5906 0.6208 0.9220; neighbours 1 P at 1.49 Å, 1 Fe at 1.99 Å
O ×1 at 0.6004 0.1030 0.3266; neighbours 1 P at 1.50 Å, 1 Fe at 1.94 Å
O ×1 at 0.8832 0.9037 0.8196; neighbours 1 P at 1.48 Å, 1 Fe at 2.09 Å
O ×1 at 0.6359 0.0440 0.7347; neighbours 2 P at 1.58 Å
O ×1 at 0.6463 0.6549 0.3881; neighbours 1 P at 1.48 Å, 1 Fe at 2.04 Å
O ×1 at 0.6948 0.4112 0.1421; neighbours 1 P at 1.49 Å, 1 Fe at 1.99 Å
O ×1 at 0.7176 0.1273 0.0615; neighbours 2 P at 1.58–1.60 Å
O ×1 at 0.7651 0.8705 0.5467; neighbours 2 P at 1.58–1.60 Å
O ×1 at 0.8153 0.6003 0.6359; neighbours 1 P at 1.47 Å, 1 Fe at 1.99 Å
O ×1 at 0.8482 0.3221 0.8972; neighbours 1 P at 1.47 Å, 1 Fe at 2.08 Å
O ×1 at 0.8512 0.9652 0.2574; neighbours 2 P at 1.58–1.61 Å
O ×1 at 0.5941 0.8712 0.1316; neighbours 1 P at 1.48 Å, 1 Fe at 2.02 Å
Volume 611.6 Å³ per formula unit, formation energy -12124 kJ/mol

---

Ta2Cr3Cu
Space group P6_3/mmc (No. 194), 12 atoms in the conventional cell
Cell: a = 4.801 Å, c = 8.289 Å
Ta ×4 at 0.6667 0.3333 0.9352; neighbours 3 Cu at 2.82 Å, 9 Cr at 2.85–2.94 Å, 4 Ta at 2.97–3.07 Å
Cr ×6 at 0.1709 0.3417 0.7500; neighbours 4 Cr at 2.34–2.46 Å, 2 Cu at 2.51 Å, 6 Ta at 2.85–2.94 Å
Cu ×2 at 0.0000 0.0000 0.0000; neighbours 6 Cr at 2.51 Å, 6 Ta at 2.82 Å
Volume 82.7 Å³ per formula unit, formation energy 6 kJ/mol